# K3AX6, space group Fm-3m: distance from A to its nearest neighbours in Å (calculated, machine-learned potential)

A \ X  F     Cl    Br
Al           2.30  2.47
Ga     1.88        2.50
In     2.05        2.63
Tl     2.13  2.54  2.69


# Relaxed crystal structures (±0.05 eV per atom)

### K3Tc
Space group Fmmm (No. 69), 16 atoms in the conventional cell
Cell: a = 8.883 Å, b = 8.914 Å, c = 9.050 Å
K ×8; neighbours 10 K at 3.88–4.53 Å, 4 Tc at 3.88 Å
K ×4; neighbours 8 K at 3.88 Å
Tc ×4; neighbours 8 K at 3.88 Å
Volume 179.2 Å³ per formula unit, formation energy 4.96 eV per formula unit

### K2Tc
Space group P6/mmm (No. 191), 3 atoms in the conventional cell
Cell: a = 6.054 Å, c = 2.786 Å
K ×2; neighbours 11 K at 2.79–4.47 Å, 6 Tc at 3.76 Å
Tc ×1; neighbours 2 Tc at 2.79 Å, 12 K at 3.76 Å
Volume 88.4 Å³ per formula unit, formation energy 4.29 eV per formula unit

### K5Te3
Space group I4/m (No. 87), 32 atoms in the conventional cell
Cell: a = 13.540 Å, c = 6.371 Å
K ×4; neighbours 10 K at 3.19–4.30 Å, 4 Te at 3.38 Å
K ×8; neighbours 6 Te at 3.57–3.73 Å, 9 K at 3.62–4.51 Å
K ×8; neighbours 6 Te at 3.56–3.71 Å, 9 K at 3.62–4.64 Å
Te ×8; neighbours 10 K at 3.38–3.73 Å
Te ×4; neighbours 1 Te at 2.82 Å, 8 K at 3.57–3.65 Å
Volume 292.0 Å³ per formula unit, formation energy −9.17 eV per formula unit


# K3Z in P6_3/mmc (No. 194): Z = Pm, Sm, Eu, Dy, Ho, Er and Tm

- K3Pm: a 9.010 Å, c 7.394 Å, volume per formula unit 259.8 Å³, Z–K distance 4.50 Å, energy of formation 1.76 eV per formula unit
- K3Sm: a 9.019 Å, c 7.413 Å, volume per formula unit 261.1 Å³, Z–K distance 4.51 Å, energy of formation 0.85 eV per formula unit
- K3Eu: a 9.055 Å, c 7.412 Å, volume per formula unit 263.3 Å³, Z–K distance 4.52 Å, energy of formation 0.56 eV per formula unit
- K3Dy: a 8.961 Å, c 7.376 Å, volume per formula unit 256.6 Å³, Z–K distance 4.48 Å, energy of formation 1.94 eV per formula unit
- K3Ho: a 8.910 Å, c 7.310 Å, volume per formula unit 251.3 Å³, Z–K distance 4.44 Å, energy of formation 2.03 eV per formula unit
- K3Er: a 8.835 Å, c 7.240 Å, volume per formula unit 244.7 Å³, Z–K distance 4.40 Å, energy of formation 2.17 eV per formula unit
- K3Tm: a 8.910 Å, c 7.308 Å, volume per formula unit 251.3 Å³, Z–K distance 4.44 Å, energy of formation 1.29 eV per formula unit


# Relaxed crystal structures (±5 kJ/mol per atom)

KCeSe4
Space group P4/nbm (No. 125), 12 atoms in the conventional cell, origin choice 2
Cell: a = 6.343 Å, c = 8.255 Å
K ×2 at 0.2500 0.2500 0.5000
Ce ×2 at 0.2500 0.2500 0.0000
Se ×8 at 0.3831 0.6169 0.2178
Volume 166.1 Å³ per formula unit, formation energy -812 kJ/mol

---

K11Cd2Sb5
Space group P-1 (No. 2), 36 atoms in the conventional cell
Cell: a = 9.838 Å, b = 11.898 Å, c = 12.722 Å, α = 103.53 °, β = 97.20 °, γ = 107.61 °
K ×2 at 0.8578 0.5755 0.9637
K ×2 at 0.3067 0.8949 0.7764
K ×2 at 0.6348 0.1659 0.5305
K ×2 at 0.6340 0.6736 0.5592
K ×2 at 0.2046 0.5582 0.5711
K ×2 at 0.0516 0.7066 0.2678
K ×2 at 0.2049 0.0794 0.5705
K ×2 at 0.8742 0.0934 0.9830
K ×2 at 0.5858 0.2282 0.8639
K ×2 at 0.3954 0.2498 0.1416
K ×2 at 0.3479 0.4109 0.7886
Cd ×2 at 0.9465 0.9569 0.7184
Cd ×2 at 0.9467 0.6260 0.7150
Sb ×2 at 0.0016 0.7649 0.5532
Sb ×2 at 0.6609 0.4560 0.6917
Sb ×2 at 0.6623 0.9726 0.6999
Sb ×2 at 0.1923 0.1476 0.8663
Sb ×2 at 0.1907 0.6321 0.8656
Volume 674.4 Å³ per formula unit, formation energy -903 kJ/mol

---

KCrCl3
Space group P-1 (No. 2), 10 atoms in the conventional cell
Cell: a = 6.801 Å, b = 6.838 Å, c = 6.985 Å, α = 117.56 °, β = 117.24 °, γ = 93.21 °
K ×2 at 0.2499 0.2483 0.9976
Cr ×1 at 0.0000 0.5000 0.5000
Cr ×1 at 0.5000 0.0000 0.5000
Cl ×2 at 0.2724 0.7714 0.0387
Cl ×2 at 0.8168 0.1901 0.5042
Cl ×2 at 0.7083 0.6728 0.5008
Volume 120.4 Å³ per formula unit, formation energy -847 kJ/mol


K2SnTe3
Space group Cmce (No. 64), 48 atoms in the conventional cell
Cell: a = 22.943 Å, b = 8.541 Å, c = 8.574 Å
K ×8 at 0.9225 0.0000 0.5000; neighbours 8 Te at 3.53–3.65 Å, 2 K at 3.56–3.59 Å, 2 Sn at 4.27 Å
K ×8 at 0.7659 0.0000 0.5000; neighbours 6 Te at 3.50–3.67 Å, 5 K at 3.59–4.35 Å, 1 Sn at 4.15 Å
Sn ×8 at 0.5850 0.0000 0.5000; neighbours 4 Te at 2.73–2.82 Å, 3 K at 4.15–4.27 Å
Te ×16 at 0.8497 0.1883 0.8120; neighbours 1 Sn at 2.73 Å, 5 K at 3.50–3.67 Å
Te ×8 at 0.0000 0.8320 0.8318; neighbours 2 Sn at 2.82 Å, 4 K at 3.64 Å
Volume 210.0 Å³ per formula unit, formation energy -474 kJ/mol

K3SnTe3
Space group P2_1/c (No. 14), 28 atoms in the conventional cell
Cell: a = 9.487 Å, b = 13.502 Å, c = 9.513 Å, β = 116.52 °
K ×4 at 0.0556 0.7199 0.2086; neighbours 6 Te at 3.41–4.00 Å, 2 Sn at 4.16 Å, 7 K at 4.22–4.89 Å
K ×4 at 0.2757 0.0649 0.7969; neighbours 6 Te at 3.50–3.64 Å, 1 Sn at 3.85 Å, 6 K at 4.26–4.89 Å
K ×4 at 0.5026 0.6557 0.9886; neighbours 6 Te at 3.43–3.90 Å, 2 Sn at 4.18–4.21 Å, 5 K at 4.21–4.78 Å
Sn ×4 at 0.8474 0.9916 0.8766; neighbours 3 Te at 2.72 Å, 1 Sn at 2.81 Å, 5 K at 3.85–4.21 Å
Te ×4 at 0.8557 0.0254 0.5979; neighbours 1 Sn at 2.73 Å, 6 K at 3.58–3.90 Å
Te ×4 at 0.7423 0.8045 0.8805; neighbours 1 Sn at 2.72 Å, 6 K at 3.41–4.00 Å
Te ×4 at 0.6690 0.1339 0.9246; neighbours 1 Sn at 2.73 Å, 6 K at 3.49–3.91 Å
Volume 272.6 Å³ per formula unit, formation energy -650 kJ/mol

KYSn
Space group F-43m (No. 216), 12 atoms in the conventional cell
Cell: a = 7.422 Å
K ×4 at 0.2500 0.7500 0.7500; neighbours 4 Y at 3.21 Å, 6 Sn at 3.71 Å
Y ×4 at 0.0000 0.0000 0.0000; neighbours 4 Sn at 3.21 Å, 4 K at 3.21 Å
Sn ×4 at 0.7500 0.2500 0.2500; neighbours 4 Y at 3.21 Å, 6 K at 3.71 Å
Volume 102.2 Å³ per formula unit, formation energy 14 kJ/mol
Same arrangement of atoms: ZrPtSn, TaRuSb, MnPdSb, MgPdSb

K3Sr
Space group I4/mmm (No. 139), 8 atoms in the conventional cell
Cell: a = 6.369 Å, c = 13.077 Å
K ×4 at 0.5000 0.0000 0.7500; neighbours 8 K at 4.50–4.56 Å, 4 Sr at 4.56 Å
K ×2 at 0.0000 0.0000 0.5000; neighbours 4 Sr at 4.50 Å, 8 K at 4.56 Å
Sr ×2 at 0.5000 0.5000 0.5000; neighbours 12 K at 4.50–4.56 Å
Volume 265.2 Å³ per formula unit, formation energy 39 kJ/mol
Same arrangement of atoms: SrEu3, Ca3Zn, Zn3Cd, Na3Mn

K3Sr
Space group P6_3/mmc (No. 194), 8 atoms in the conventional cell
Cell: a = 9.080 Å, c = 7.419 Å
K ×6 at 0.3374 0.1687 0.7500; neighbours 8 K at 4.49–4.59 Å, 4 Sr at 4.52–4.54 Å
Sr ×2 at 0.6667 0.3333 0.2500; neighbours 12 K at 4.52–4.54 Å
Volume 264.8 Å³ per formula unit, formation energy 39 kJ/mol
Same arrangement of atoms: MgSn3, MoRe3, TcOs3, Mg3Ag

K3Ta
Space group I4/mmm (No. 139), 8 atoms in the conventional cell
Cell: a = 5.847 Å, c = 10.656 Å
K ×4 at 0.0000 0.5000 0.2500; neighbours 4 Ta at 3.95 Å, 8 K at 3.95–4.13 Å
K ×2 at 0.5000 0.5000 0.0000; neighbours 8 K at 3.95 Å, 4 Ta at 4.13 Å
Ta ×2 at 0.5000 0.5000 0.5000; neighbours 12 K at 3.95–4.13 Å
Volume 182.1 Å³ per formula unit, formation energy 561 kJ/mol
Same arrangement of atoms: ReAu3, Rb3Mn

K3Ta
Space group Fm-3m (No. 225), 16 atoms in the conventional cell
Cell: a = 9.016 Å
K ×8 at 0.2500 0.7500 0.7500; neighbours 10 K at 3.90–4.51 Å, 4 Ta at 3.90 Å
K ×4 at 0.5000 0.0000 0.0000; neighbours 8 K at 3.90 Å, 6 Ta at 4.51 Å
Ta ×4 at 0.0000 0.0000 0.0000; neighbours 14 K at 3.90–4.51 Å
Volume 183.2 Å³ per formula unit, formation energy 560 kJ/mol
Same arrangement of atoms: Fe3Cu, Ti3Ge, K3Y, Mg3Zr

KTaTe3
Space group P2_1/c (No. 14), 100 atoms in the conventional cell
Cell: a = 7.698 Å, b = 13.800 Å, c = 30.759 Å, β = 90.50 °
K ×4 at 0.7843 0.5555 0.5510; neighbours 10 Te at 3.50–4.24 Å, 2 Ta at 4.47–4.50 Å, 3 K at 4.84–5.07 Å
K ×4 at 0.7338 0.5920 0.1392; neighbours 10 Te at 3.45–4.16 Å, 3 Ta at 4.16–4.66 Å
K ×4 at 0.7219 0.5375 0.3534; neighbours 10 Te at 3.49–3.92 Å, 2 Ta at 4.36–4.44 Å, 3 K at 4.94–5.07 Å
K ×4 at 0.7052 0.5995 0.7505; neighbours 11 Te at 3.58–4.13 Å, 2 Ta at 4.27–4.44 Å, 1 K at 4.94 Å
K ×4 at 0.7224 0.6155 0.9489; neighbours 8 Te at 3.47–3.89 Å, 3 Ta at 4.34–4.46 Å
Ta ×4 at 0.2734 0.6851 0.1950; neighbours 6 Te at 2.60–2.95 Å, 2 Ta at 3.33 Å, 3 K at 4.16–4.66 Å
Ta ×4 at 0.8190 0.2477 0.1044; neighbours 6 Te at 2.73–2.90 Å, 2 Ta at 2.94–3.08 Å, 2 K at 4.34–4.50 Å
Ta ×4 at 0.2733 0.7478 0.0903; neighbours 6 Te at 2.67–3.08 Å, 2 Ta at 3.08–3.34 Å, 2 K at 4.36–4.40 Å
Ta ×4 at 0.1421 0.7164 0.2969; neighbours 6 Te at 2.68–3.13 Å, 2 Ta at 3.08–3.33 Å, 2 K at 4.44 Å
Ta ×4 at 0.2208 0.7548 0.4909; neighbours 6 Te at 2.75–2.87 Å, 2 Ta at 2.94–3.08 Å, 3 K at 4.42–4.47 Å
Te ×4 at 0.0434 0.2906 0.9469; neighbours 2 Ta at 2.74–2.85 Å, 3 K at 3.50–3.89 Å
Te ×4 at 0.9650 0.8786 0.7348; neighbours 2 Ta at 2.68–2.82 Å, 2 K at 3.45–3.99 Å
Te ×4 at 0.8278 0.4188 0.0584; neighbours 2 Ta at 2.75 Å, 2 K at 3.50–3.53 Å
Te ×4 at 0.0196 0.8135 0.1517; neighbours 2 Ta at 2.88–2.95 Å, 1 Te at 2.91 Å, 4 K at 3.68–4.08 Å
Te ×4 at 0.7727 0.0677 0.1512; neighbours 2 Ta at 2.68–2.90 Å, 4 K at 3.52–3.92 Å
Te ×4 at 0.4925 0.3074 0.3482; neighbours 2 Ta at 2.73–2.81 Å, 4 K at 3.47–4.22 Å
Te ×4 at 0.1743 0.6303 0.7347; neighbours 2 Ta at 2.86–2.93 Å, 1 Te at 2.91 Å, 3 K at 3.66–4.13 Å
Te ×4 at 0.3650 0.6481 0.8322; neighbours 2 Ta at 2.75–2.81 Å, 2 K at 3.51–3.71 Å
Te ×4 at 0.1292 0.2249 0.6560; neighbours 2 Ta at 2.68–2.88 Å, 3 K at 3.49–3.75 Å
Te ×4 at 0.4900 0.8594 0.7574; neighbours 2 Ta at 2.60–3.13 Å, 4 K at 3.65–4.16 Å
Te ×4 at 0.4681 0.6756 0.4372; neighbours 2 Ta at 2.73–2.76 Å, 3 K at 3.50–3.77 Å
Te ×4 at 0.5477 0.3747 0.9614; neighbours 2 Ta at 2.71–2.83 Å, 3 K at 3.47–3.79 Å
Te ×4 at 0.3298 0.9070 0.0429; neighbours 2 Ta at 2.67–2.87 Å, 4 K at 3.54–4.24 Å
Te ×4 at 0.2492 0.9500 0.6363; neighbours 2 Ta at 2.60–3.08 Å, 4 K at 3.48–4.06 Å
Te ×4 at 0.0477 0.1549 0.0489; neighbours 2 Ta at 2.76 Å, 4 K at 3.54–3.83 Å
Volume 163.4 Å³ per formula unit, formation energy -319 kJ/mol


# Relaxed crystal structures (±0.05 eV/atom)

### K2Mo3Se18
Space group P2_1 (No. 4), 46 atoms in the conventional cell
Cell: a = 10.177 Å, b = 12.611 Å, c = 10.558 Å, β = 116.79 °
K ×2 at 0.7426 0.3523 0.6682; neighbours 9 Se at 3.31–3.90 Å
K ×2 at 0.5818 0.8087 0.9982; neighbours 13 Se at 3.24–4.22 Å
Mo ×2 at 0.9081 0.7696 0.5073; neighbours 7 Se at 2.48–2.64 Å, 2 Mo at 2.75–2.77 Å
Mo ×2 at 0.7485 0.7621 0.6588; neighbours 7 Se at 2.51–2.66 Å, 2 Mo at 2.75–2.77 Å
Mo ×2 at 0.0530 0.7470 0.7994; neighbours 7 Se at 2.51–2.65 Å, 2 Mo at 2.77 Å
Se ×2 at 0.8898 0.6081 0.6323; neighbours 3 Mo at 2.48–2.51 Å, 1 K at 3.65 Å
Se ×2 at 0.9031 0.8444 0.2713; neighbours 1 Se at 2.34 Å, 1 Mo at 2.64 Å, 2 K at 3.27–3.37 Å
Se ×2 at 0.8888 0.6603 0.2907; neighbours 2 Se at 2.34–2.36 Å, 1 Mo at 2.60 Å, 1 K at 3.76 Å
Se ×2 at 0.8862 0.0962 0.6922; neighbours 1 Se at 2.36 Å, 1 K at 3.51 Å
Se ×2 at 0.1028 0.8980 0.6669; neighbours 1 Se at 2.32 Å, 2 Mo at 2.53–2.55 Å
Se ×2 at 0.1893 0.7342 0.6383; neighbours 1 Se at 2.32 Å, 2 Mo at 2.60–2.64 Å, 2 K at 3.90–4.19 Å
Se ×2 at 0.8899 0.7171 0.9286; neighbours 1 Se at 2.35 Å, 2 Mo at 2.61 Å, 1 K at 3.71 Å
Se ×2 at 0.9059 0.8896 0.8536; neighbours 1 Se at 2.35 Å, 2 Mo at 2.53–2.56 Å
Se ×2 at 0.7339 0.9166 0.4953; neighbours 1 Se at 2.37 Å, 2 Mo at 2.53–2.56 Å
Se ×2 at 0.6209 0.7562 0.3828; neighbours 1 Se at 2.37 Å, 2 Mo at 2.60 Å, 2 K at 3.69–3.95 Å
Se ×2 at 0.1714 0.5629 0.8987; neighbours 1 Se at 2.36 Å, 1 Mo at 2.61 Å, 1 K at 3.91 Å
Se ×2 at 0.4203 0.5689 0.0707; neighbours 2 Se at 2.36 Å, 2 K at 3.36–3.68 Å
Se ×2 at 0.5653 0.0383 0.7025; neighbours 2 Se at 2.36 Å, 1 K at 4.21 Å
Se ×2 at 0.5195 0.8531 0.6668; neighbours 1 Se at 2.38 Å, 1 Mo at 2.63 Å, 2 K at 3.31–3.33 Å
Se ×2 at 0.2827 0.8084 0.0349; neighbours 1 Se at 2.39 Å, 1 Mo at 2.65 Å, 2 K at 3.24–3.31 Å
Se ×2 at 0.2339 0.9942 0.0252; neighbours 2 Se at 2.35–2.39 Å, 1 K at 3.61 Å
Se ×2 at 0.5382 0.5733 0.8314; neighbours 2 Se at 2.35 Å, 2 K at 3.38–4.22 Å
Se ×2 at 0.5461 0.6153 0.6181; neighbours 1 Se at 2.35 Å, 1 Mo at 2.66 Å, 1 K at 3.79 Å
Volume 604.8 Å³ per formula unit, formation energy -0.461 eV/atom

### KN3
Space group I4/mcm (No. 140), 16 atoms in the conventional cell
Cell: a = 6.038 Å, c = 6.969 Å
K ×4 at 0.5000 0.5000 0.7500; neighbours 16 N at 2.92–3.49 Å
N ×4 at 0.0000 0.5000 0.0000; neighbours 2 N at 1.18 Å, 8 K at 3.49 Å
N ×8 at 0.6381 0.1381 0.0000; neighbours 1 N at 1.18 Å, 4 K at 2.92 Å
Volume 63.5 Å³ per formula unit, formation energy -0.031 eV/atom
Same arrangement of atoms: RbN3, CsN3

### KN
Space group Fm-3m (No. 225), 8 atoms in the conventional cell
Cell: a = 5.736 Å
K ×4 at 0.0000 0.5000 0.5000; neighbours 6 N at 2.87 Å
N ×4 at 0.5000 0.0000 0.0000; neighbours 6 K at 2.87 Å
Volume 47.2 Å³ per formula unit, formation energy 1.395 eV/atom
Same arrangement of atoms: TbN, AgI, LaS, ScO

### KN2
Space group Immm (No. 71), 6 atoms in the conventional cell
Cell: a = 4.035 Å, b = 5.130 Å, c = 5.680 Å
K ×2 at 0.0000 0.5000 0.0000; neighbours 8 N at 2.82–2.90 Å
N ×4 at 0.0000 0.3850 0.5000; neighbours 1 N at 1.18 Å, 4 K at 2.82–2.90 Å
Volume 58.8 Å³ per formula unit, formation energy -0.004 eV/atom


# K3M in P6_3/mmc (No. 194): M = As, Sb and Bi (±5 kJ/mol per atom)

compound  a (Å)  c (Å)   volume per formula unit (Å³)  formation energy from the elements (kJ/mol)
K3As      5.757  10.200  146.4                         -159
K3Sb      6.009  10.666  166.8                         -193
K3Bi      6.105  10.866  175.4                         -180